Crystal structures (calculated, machine-learned potential, ±0.03 eV per atom)

### Li9Mn7O16
Space group P-1 (No. 2), 32 atoms in the conventional cell
Cell: a = 5.218 Å, b = 7.498 Å, c = 7.590 Å, α = 95.13 °, β = 105.46 °, γ = 98.49 °
Li ×2 at 0.4170 0.8121 0.9286; neighbours 5 O at 1.96–2.10 Å
Li ×2 at 0.8157 0.9363 0.3158; neighbours 6 O at 2.00–2.21 Å
Li ×2 at 0.9032 0.3235 0.4254; neighbours 5 O at 2.01–2.14 Å
Li ×2 at 0.3159 0.4393 0.7993; neighbours 6 O at 2.03–2.21 Å
Li ×1 at 0.5000 0.5000 0.5000; neighbours 6 O at 2.02–2.25 Å
Mn ×2 at 0.8649 0.6223 0.8687; neighbours 6 O at 1.91–2.31 Å, 1 Mn at 2.78 Å
Mn ×2 at 0.3815 0.1291 0.3754; neighbours 6 O at 1.86–2.24 Å
Mn ×2 at 0.2560 0.7493 0.2543; neighbours 6 O at 1.88–2.01 Å, 1 Mn at 2.78 Å
Mn ×1 at 0.0000 0.0000 0.0000; neighbours 6 O at 1.93–2.21 Å
O ×2 at 0.0261 0.8405 0.7946; neighbours 3 Mn at 1.93–2.23 Å, 3 Li at 2.07–2.13 Å
O ×2 at 0.4008 0.9632 0.1677; neighbours 3 Mn at 1.92–2.21 Å, 3 Li at 2.08–2.21 Å
O ×2 at 0.7847 0.0927 0.5500; neighbours 3 Mn at 1.89–2.24 Å, 3 Li at 2.10–2.14 Å
O ×2 at 0.1082 0.2202 0.9026; neighbours 3 Mn at 1.94–2.01 Å, 2 Li at 2.10–2.15 Å
O ×2 at 0.5217 0.3305 0.2815; neighbours 2 Mn at 1.86–2.13 Å, 4 Li at 1.96–2.04 Å
O ×2 at 0.9082 0.4624 0.6712; neighbours 2 Mn at 1.89–1.92 Å, 4 Li at 2.05–2.25 Å
O ×2 at 0.2842 0.5934 0.0521; neighbours 3 Mn at 1.90–2.31 Å, 3 Li at 2.08–2.21 Å
O ×2 at 0.6037 0.7307 0.3968; neighbours 2 Mn at 1.88–1.92 Å, 3 Li at 2.00–2.04 Å
Volume 280.4 Å³ per formula unit, formation energy −69.82 eV per formula unit

### Li3Mn2O4
Space group C2/c (No. 15), 36 atoms in the conventional cell
Cell: a = 8.303 Å, b = 8.337 Å, c = 6.167 Å, β = 132.17 °
Li ×4 at 0.0000 0.8656 0.7500; neighbours 4 O at 1.86 Å
Li ×4 at 0.0000 0.0000 0.0000; neighbours 6 O at 2.15–2.22 Å
Li ×4 at 0.2500 0.7500 0.0000; neighbours 6 O at 2.03–2.29 Å
Mn ×4 at 0.2500 0.7500 0.5000; neighbours 6 O at 2.13–2.29 Å
Mn ×4 at 0.0000 0.5000 0.0000; neighbours 6 O at 1.95–2.42 Å
O ×8 at 0.5055 0.7658 0.4992; neighbours 4 Li at 1.86–2.29 Å, 3 Mn at 1.95–2.29 Å
O ×8 at 0.7489 0.4936 0.9704; neighbours 4 Li at 1.87–2.19 Å, 3 Mn at 1.97–2.42 Å
Volume 79.1 Å³ per formula unit, formation energy −17.47 eV per formula unit

### LiMn28O56
Space group R3 (No. 146), 255 atoms in the conventional cell
Cell: a = 15.020 Å, c = 13.906 Å
Li ×3 at 0.0000 0.0000 0.4822; neighbours 4 O at 1.91 Å
Mn ×9 at 0.2855 0.3568 0.3573; neighbours 6 O at 1.90 Å
Mn ×9 at 0.4763 0.0953 0.5234; neighbours 6 O at 1.90 Å
Mn ×9 at 0.2383 0.5478 0.6904; neighbours 6 O at 1.90 Å
Mn ×9 at 0.1914 0.2393 0.5245; neighbours 6 O at 1.89–1.93 Å
Mn ×9 at 0.1670 0.8333 0.6905; neighbours 6 O at 1.90 Å
Mn ×9 at 0.0241 0.9040 0.6916; neighbours 6 O at 1.89–1.93 Å
Mn ×9 at 0.0714 0.2153 0.3564; neighbours 6 O at 1.89–1.93 Å
Mn ×9 at 0.2154 0.1433 0.3564; neighbours 6 O at 1.89–1.93 Å
Mn ×9 at 0.3576 0.0717 0.3571; neighbours 6 O at 1.90 Å
Mn ×3 at 0.0000 0.0000 0.8572; neighbours 6 O at 1.90 Å
O ×9 at 0.5341 0.4176 0.4359; neighbours 3 Mn at 1.90 Å
O ×9 at 0.0477 0.8097 0.7606; neighbours 3 Mn at 1.89–1.91 Å
O ×9 at 0.2271 0.6454 0.6117; neighbours 3 Mn at 1.90 Å
O ×9 at 0.3698 0.0740 0.6116; neighbours 3 Mn at 1.89–1.91 Å
O ×9 at 0.2115 0.1532 0.6117; neighbours 3 Mn at 1.90 Å
O ×9 at 0.1693 0.3232 0.4359; neighbours 3 Mn at 1.90 Å
O ×9 at 0.4550 0.1802 0.4359; neighbours 3 Mn at 1.90 Å
O ×9 at 0.2967 0.2595 0.4359; neighbours 3 Mn at 1.90 Å
O ×9 at 0.1048 0.1310 0.4363; neighbours 1 Li at 1.91 Å, 3 Mn at 1.93 Å
O ×9 at 0.1906 0.2383 0.2873; neighbours 3 Mn at 1.90 Å
O ×9 at 0.1429 0.4286 0.6206; neighbours 3 Mn at 1.90 Å
O ×3 at 0.0000 0.0000 0.6198; neighbours 1 Li at 1.91 Å, 3 Mn at 1.93 Å
O ×9 at 0.3913 0.9892 0.4359; neighbours 3 Mn at 1.90 Å
O ×9 at 0.3231 0.1541 0.2782; neighbours 3 Mn at 1.89–1.91 Å
O ×9 at 0.1324 0.9155 0.6117; neighbours 3 Mn at 1.90 Å
O ×9 at 0.2381 0.0477 0.4267; neighbours 3 Mn at 1.90 Å
O ×9 at 0.2755 0.3445 0.6115; neighbours 3 Mn at 1.89–1.91 Å
O ×9 at 0.1321 0.0264 0.2784; neighbours 3 Mn at 1.90 Å
O ×9 at 0.9787 0.0849 0.7695; neighbours 3 Mn at 1.90 Å
O ×3 at 0.0000 0.0000 0.0937; neighbours 3 Mn at 1.90 Å
Volume 905.6 Å³ per formula unit, formation energy −151.58 eV per formula unit

### LiMnO2
Space group C2/c (No. 15), 64 atoms in the conventional cell
Cell: a = 10.264 Å, b = 5.765 Å, c = 10.354 Å, β = 112.20 °
Li ×4 at 0.2500 0.7500 0.5000; neighbours 6 O at 2.03–2.13 Å
Li ×4 at 0.0000 0.2462 0.2500; neighbours 6 O at 2.04–2.16 Å
Li ×8 at 0.2490 0.0209 0.7604; neighbours 6 O at 1.96–2.45 Å
Mn ×4 at 0.0000 0.7460 0.2500; neighbours 6 O at 2.10–2.15 Å
Mn ×4 at 0.0000 0.0000 0.0000; neighbours 6 O at 1.92–2.16 Å
Mn ×4 at 0.5000 0.0000 0.5000; neighbours 6 O at 1.92 Å
Mn ×4 at 0.2500 0.2500 0.5000; neighbours 6 O at 1.94–2.19 Å
O ×8 at 0.3894 0.2505 0.8906; neighbours 2 Mn at 1.92 Å, 4 Li at 2.04–2.28 Å
O ×8 at 0.3771 0.7790 0.8720; neighbours 4 Mn at 1.93–2.19 Å, 2 Li at 1.96–2.10 Å
O ×8 at 0.1219 0.0099 0.3899; neighbours 3 Mn at 1.95–2.15 Å, 3 Li at 2.03–2.20 Å
O ×8 at 0.6187 0.0134 0.8935; neighbours 3 Mn at 1.93–2.13 Å, 3 Li at 2.05–2.45 Å
Volume 35.4 Å³ per formula unit, formation energy −8.61 eV per formula unit

### LiMn3O6
Space group P1 (No. 1), 40 atoms in the conventional cell
Cell: a = 5.749 Å, b = 5.769 Å, c = 12.822 Å, α = 102.55 °, β = 102.10 °, γ = 91.36 °
Li ×1 at 0.6236 0.3898 0.7546; neighbours 4 O at 1.90–1.96 Å
Li ×1 at 0.0421 0.2903 0.5804; neighbours 4 O at 1.93–1.98 Å
Li ×1 at 0.3692 0.6209 0.2504; neighbours 4 O at 1.91–1.95 Å
Li ×1 at 0.2958 0.0362 0.0815; neighbours 4 O at 1.91–1.96 Å
Mn ×1 at 0.9944 0.5008 0.9998; neighbours 6 O at 1.89–1.94 Å
Mn ×1 at 0.5003 0.5056 0.0019; neighbours 6 O at 1.87–1.94 Å
Mn ×1 at 0.1679 0.1659 0.8356; neighbours 6 O at 1.88–1.95 Å
Mn ×1 at 0.1723 0.6712 0.8339; neighbours 6 O at 1.87–1.94 Å
Mn ×1 at 0.3366 0.8413 0.6700; neighbours 6 O at 1.87–1.95 Å, 1 Mn at 2.82 Å
Mn ×1 at 0.8309 0.8411 0.6707; neighbours 6 O at 1.88–2.13 Å
Mn ×1 at 0.4952 0.5070 0.4983; neighbours 6 O at 1.91–2.14 Å
Mn ×1 at 0.4940 0.0030 0.5027; neighbours 6 O at 1.88–1.94 Å, 1 Mn at 2.82 Å
Mn ×1 at 0.6675 0.1569 0.3318; neighbours 6 O at 1.90–1.94 Å
Mn ×1 at 0.1666 0.1523 0.3293; neighbours 6 O at 1.88–1.93 Å
Mn ×1 at 0.8327 0.8267 0.1669; neighbours 6 O at 1.88–1.92 Å
Mn ×1 at 0.8317 0.3253 0.1650; neighbours 6 O at 1.93–2.12 Å
O ×1 at 0.2410 0.2764 0.9934; neighbours 3 Mn at 1.94 Å, 1 Li at 1.96 Å
O ×1 at 0.2465 0.7192 0.9911; neighbours 1 Li at 1.92 Å, 3 Mn at 1.93 Å
O ×1 at 0.3963 0.4272 0.8455; neighbours 1 Li at 1.91 Å, 3 Mn at 1.92–1.94 Å
O ×1 at 0.9505 0.4206 0.8432; neighbours 3 Mn at 1.92–1.95 Å, 1 Li at 1.96 Å
O ×1 at 0.3837 0.9240 0.8275; neighbours 3 Mn at 1.89–1.93 Å
O ×1 at 0.9530 0.9113 0.8299; neighbours 3 Mn at 1.88–1.96 Å
O ×1 at 0.1108 0.6065 0.6808; neighbours 3 Mn at 1.87–2.13 Å, 1 Li at 1.97 Å
O ×1 at 0.0923 0.0682 0.6798; neighbours 3 Mn at 1.91–1.95 Å, 1 Li at 1.98 Å
O ×1 at 0.5781 0.6299 0.6726; neighbours 3 Mn at 1.87–2.14 Å, 1 Li at 1.90 Å
O ×1 at 0.5550 0.0793 0.6565; neighbours 3 Mn at 1.88–2.13 Å, 1 Li at 1.93 Å
O ×1 at 0.7160 0.7700 0.5121; neighbours 3 Mn at 1.88–1.95 Å
O ×1 at 0.2794 0.7628 0.5153; neighbours 3 Mn at 1.89–1.96 Å
O ×1 at 0.7162 0.2453 0.4877; neighbours 3 Mn at 1.91–2.00 Å, 1 Li at 1.97 Å
O ×1 at 0.2657 0.2418 0.4858; neighbours 3 Mn at 1.92–1.95 Å, 1 Li at 1.93 Å
O ×1 at 0.4191 0.9384 0.3442; neighbours 3 Mn at 1.93 Å, 1 Li at 1.94 Å
O ×1 at 0.4182 0.3664 0.3256; neighbours 3 Mn at 1.89–2.13 Å, 1 Li at 1.92 Å
O ×1 at 0.9181 0.3650 0.3218; neighbours 3 Mn at 1.90–1.93 Å
O ×1 at 0.9060 0.9305 0.3222; neighbours 3 Mn at 1.90–1.92 Å
O ×1 at 0.0760 0.0571 0.1754; neighbours 3 Mn at 1.88–2.12 Å, 1 Li at 1.91 Å
O ×1 at 0.6159 0.0712 0.1742; neighbours 3 Mn at 1.90–1.94 Å, 1 Li at 1.95 Å
O ×1 at 0.5870 0.5921 0.1552; neighbours 3 Mn at 1.87–2.12 Å, 1 Li at 1.91 Å
O ×1 at 0.0492 0.5782 0.1563; neighbours 3 Mn at 1.91–1.94 Å, 1 Li at 1.95 Å
O ×1 at 0.7585 0.7249 0.0097; neighbours 3 Mn at 1.90–1.92 Å
O ×1 at 0.7451 0.2900 0.0075; neighbours 3 Mn at 1.89–1.94 Å
Volume 101.2 Å³ per formula unit, formation energy −19.95 eV per formula unit

### Li4Mn3O7
Space group P-1 (No. 2), 28 atoms in the conventional cell
Cell: a = 5.887 Å, b = 6.394 Å, c = 7.590 Å, α = 66.01 °, β = 70.78 °, γ = 74.93 °
Li ×1 at 0.5000 0.5000 0.0000; neighbours 6 O at 2.03–2.41 Å
Li ×2 at 0.8076 0.0906 0.1182; neighbours 5 O at 2.00–2.17 Å
Li ×2 at 0.0636 0.6374 0.2778; neighbours 6 O at 2.03–2.19 Å
Li ×2 at 0.3555 0.2095 0.4309; neighbours 6 O at 2.03–2.14 Å
Li ×1 at 0.0000 0.5000 0.0000; neighbours 6 O at 2.01–2.23 Å
Mn ×2 at 0.7245 0.9311 0.8574; neighbours 6 O at 1.85–2.25 Å
Mn ×2 at 0.5782 0.6405 0.2795; neighbours 6 O at 1.92–2.29 Å, 1 Mn at 2.78 Å
Mn ×2 at 0.8627 0.2181 0.4221; neighbours 6 O at 1.89–1.98 Å, 1 Mn at 2.78 Å
O ×2 at 0.8511 0.6728 0.7667; neighbours 2 Mn at 1.89–1.92 Å, 4 Li at 2.01–2.41 Å
O ×2 at 0.1218 0.2027 0.9368; neighbours 2 Mn at 1.85–2.12 Å, 4 Li at 2.00–2.04 Å
O ×2 at 0.3948 0.7824 0.0828; neighbours 3 Mn at 1.92–2.25 Å, 3 Li at 2.02–2.19 Å
O ×2 at 0.6762 0.3536 0.2321; neighbours 2 Mn at 1.89–1.92 Å, 4 Li at 2.06–2.23 Å
O ×2 at 0.9569 0.9321 0.3768; neighbours 3 Mn at 1.91–2.20 Å, 3 Li at 2.09–2.18 Å
O ×2 at 0.2417 0.5058 0.5209; neighbours 3 Mn at 1.89–2.29 Å, 3 Li at 2.08–2.18 Å
O ×2 at 0.5733 0.0964 0.6312; neighbours 3 Mn at 1.96–1.98 Å, 2 Li at 2.09 Å
Volume 121.9 Å³ per formula unit, formation energy −30.52 eV per formula unit

### Li3Mn2O4
Space group C2 (No. 5), 36 atoms in the conventional cell
Cell: a = 7.949 Å, b = 7.933 Å, c = 6.925 Å, β = 124.76 °
Li ×2 at 0.5000 0.4324 0.5000; neighbours 4 O at 2.01–2.05 Å
Li ×4 at 0.2129 0.6902 0.6307; neighbours 4 O at 1.84–2.32 Å
Li ×4 at 0.4412 0.4504 0.1434; neighbours 4 O at 1.87–1.98 Å
Li ×2 at 0.0000 0.1779 0.0000; neighbours 4 O at 2.04–2.12 Å
Mn ×4 at 0.0403 0.5128 0.8272; neighbours 5 O at 2.08–2.19 Å, 1 Mn at 2.81 Å
Mn ×4 at 0.2210 0.2597 0.6963; neighbours 5 O at 1.92–2.24 Å
O ×4 at 0.2083 0.9919 0.1908; neighbours 4 Li at 1.87–2.04 Å, 2 Mn at 1.95–2.08 Å
O ×4 at 0.5449 0.2528 0.3200; neighbours 4 Li at 1.84–2.32 Å, 2 Mn at 1.93–2.08 Å
O ×4 at 0.2575 0.0245 0.7887; neighbours 3 Mn at 1.94–2.19 Å, 2 Li at 1.98–2.01 Å
O ×4 at 0.9806 0.2632 0.6979; neighbours 3 Mn at 1.92–2.24 Å, 2 Li at 1.99–2.12 Å
Volume 89.7 Å³ per formula unit, formation energy −18.20 eV per formula unit

### Li6MnO4
Space group P4_2/nmc (No. 137), 22 atoms in the conventional cell, origin choice 2
Cell: a = 6.574 Å, c = 4.632 Å
Li ×4 at 0.2500 0.2500 0.2164; neighbours 4 O at 1.90–1.95 Å
Li ×8 at 0.0337 0.5337 0.2500; neighbours 4 O at 1.94–2.14 Å
Mn ×2 at 0.2500 0.7500 0.7500; neighbours 4 O at 2.03 Å
O ×8 at 0.0160 0.2500 0.4743; neighbours 6 Li at 1.90–2.14 Å, 1 Mn at 2.03 Å
Volume 100.1 Å³ per formula unit, formation energy −22.72 eV per formula unit
Same arrangement of atoms: Li6CrO4, Li6FeO4, Li6TeN4, Li6CuO4


Crystal structure (±0.7 kcal/mol per atom)

### Li3Mn2O5
Space group P-1 (No. 2), 20 atoms in the conventional cell
Cell: a = 2.899 Å, b = 4.982 Å, c = 12.409 Å, α = 78.98 °, β = 88.58 °, γ = 76.77 °
Li ×1 at 0.0000 0.5000 0.5000; neighbours 6 O at 2.06–2.13 Å
Li ×1 at 0.5000 0.5000 0.0000; neighbours 6 O at 2.00–2.17 Å
Li ×2 at 0.5832 0.3160 0.7005; neighbours 6 O at 2.00–2.41 Å
Li ×2 at 0.7567 0.9089 0.0884; neighbours 6 O at 1.98–2.47 Å
Mn ×2 at 0.0845 0.3004 0.1911; neighbours 6 O at 1.77–2.02 Å
Mn ×2 at 0.6840 0.1056 0.3989; neighbours 6 O at 1.89–2.20 Å, 1 Mn at 2.81 Å
O ×2 at 0.3061 0.9657 0.7504; neighbours 3 Mn at 1.95–2.01 Å, 3 Li at 2.07–2.41 Å
O ×2 at 0.6346 0.1875 0.5464; neighbours 3 Mn at 1.91–2.20 Å, 3 Li at 2.06–2.13 Å
O ×2 at 0.0162 0.3878 0.3443; neighbours 3 Mn at 1.89–2.15 Å, 3 Li at 2.02–2.11 Å
O ×2 at 0.4869 0.5557 0.1556; neighbours 2 Mn at 1.90 Å, 4 Li at 2.00–2.47 Å
O ×2 at 0.8571 0.8055 0.9379; neighbours 1 Mn at 1.77 Å, 5 Li at 1.98–2.17 Å
Volume 85.6 Å³ per formula unit, formation energy -498 kcal/mol